# Relaxed crystal structures (computed, from a machine-learned potential, ±0.7 kcal/mol per atom)

### Hg3Se3O10
Space group P2_1 (No. 4), 32 atoms in the conventional cell
Cell: a = 8.324 Å, b = 5.304 Å, c = 11.088 Å, β = 108.52 °
Hg ×2 at 0.4934 0.2527 0.3688; neighbours 7 O at 2.27–2.77 Å
Hg ×2 at 0.4993 0.2430 0.8755; neighbours 7 O at 2.23–2.77 Å
Hg ×2 at 0.1230 0.7622 0.2962; neighbours 5 O at 2.20–2.68 Å
Se ×2 at 0.2405 0.2723 0.5388; neighbours 3 O at 1.71 Å
Se ×2 at 0.2302 0.2143 0.0763; neighbours 3 O at 1.69–1.72 Å
Se ×2 at 0.8489 0.2520 0.2148; neighbours 4 O at 1.62–1.67 Å
O ×2 at 0.4017 0.3755 0.6670; neighbours 1 Se at 1.71 Å, 2 Hg at 2.27–2.30 Å
O ×2 at 0.3813 0.0976 0.0165; neighbours 1 Se at 1.71 Å, 2 Hg at 2.23–2.28 Å
O ×2 at 0.3434 0.4376 0.1819; neighbours 1 Se at 1.72 Å, 2 Hg at 2.27–2.30 Å
O ×2 at 0.3357 0.0282 0.4859; neighbours 1 Se at 1.72 Å, 3 Hg at 2.30–2.68 Å
O ×2 at 0.2744 0.4905 0.4359; neighbours 1 Se at 1.71 Å, 3 Hg at 2.20–2.77 Å
O ×2 at 0.2521 0.9752 0.1812; neighbours 1 Se at 1.69 Å, 2 Hg at 2.22–2.65 Å
O ×2 at 0.9758 0.4408 0.1682; neighbours 1 Se at 1.65 Å, 1 Hg at 2.31 Å
O ×2 at 0.9662 0.0772 0.3356; neighbours 1 Se at 1.67 Å, 1 Hg at 2.25 Å
O ×2 at 0.7498 0.0661 0.0987; neighbours 1 Se at 1.62 Å, 1 Hg at 2.77 Å
O ×2 at 0.7236 0.4214 0.2697; neighbours 1 Se at 1.63 Å, 2 Hg at 2.65 Å
Volume 232.1 Å³ per formula unit, formation energy -281 kcal/mol

---

### LuFeO3
Space group P6_3cm (No. 185), 30 atoms in the conventional cell
Cell: a = 5.952 Å, c = 11.646 Å
Lu ×2 at 0.0000 0.0000 0.7229; neighbours 7 O at 2.22–2.33 Å
Lu ×4 at 0.3333 0.6667 0.7665; neighbours 7 O at 2.22–2.47 Å
Fe ×6 at 0.0000 0.3340 0.9986; neighbours 5 O at 1.91–2.01 Å
O ×6 at 0.0000 0.3047 0.8334; neighbours 1 Fe at 1.93 Å, 3 Lu at 2.22 Å
O ×6 at 0.0000 0.6382 0.6624; neighbours 1 Fe at 1.91 Å, 3 Lu at 2.26 Å
O ×2 at 0.0000 0.0000 0.5226; neighbours 3 Fe at 2.01 Å, 1 Lu at 2.33 Å
O ×4 at 0.3333 0.6667 0.9786; neighbours 3 Fe at 2.00 Å, 1 Lu at 2.47 Å
Volume 59.5 Å³ per formula unit, formation energy -331 kcal/mol
Same arrangement of atoms: YScO3, ErMnO3, DyGaO3, YInO3

---

# Relaxed crystal structures (±0.03 eV/atom)

Ag2CaO4
Space group P1 (No. 1), 56 atoms in the conventional cell
Cell: a = 6.257 Å, b = 6.395 Å, c = 21.948 Å, α = 89.59 °, β = 85.58 °, γ = 64.03 °
Ca ×1 at 0.6946 0.7247 0.9825
Ca ×1 at 0.2211 0.6505 0.8796
Ca ×1 at 0.1111 0.9784 0.7215
Ca ×1 at 0.5929 0.9507 0.6207
Ca ×1 at 0.2883 0.0607 0.3201
Ca ×1 at 0.9853 0.4725 0.5028
Ca ×1 at 0.8523 0.3064 0.1025
Ca ×1 at 0.6398 0.5739 0.2481
Ag ×1 at 0.7548 0.1715 0.8701
Ag ×1 at 0.4641 0.3356 0.7552
Ag ×1 at 0.2729 0.1350 0.8699
Ag ×1 at 0.4886 0.4688 0.5038
Ag ×1 at 0.1586 0.5144 0.6340
Ag ×1 at 0.7718 0.5946 0.7589
Ag ×1 at 0.1470 0.5595 0.2355
Ag ×1 at 0.6886 0.4480 0.6288
Ag ×1 at 0.8080 0.5115 0.3733
Ag ×1 at 0.0107 0.9732 0.5061
Ag ×1 at 0.3063 0.5207 0.3757
Ag ×1 at 0.8179 0.8155 0.1210
Ag ×1 at 0.3056 0.8214 0.1206
Ag ×1 at 0.7958 0.0138 0.3759
Ag ×1 at 0.0354 0.9843 0.9933
Ag ×1 at 0.4034 0.3261 0.0233
O ×1 at 0.3317 0.8927 0.9342
O ×1 at 0.0855 0.0097 0.8261
O ×1 at 0.8685 0.9173 0.9269
O ×1 at 0.8689 0.3322 0.9854
O ×1 at 0.6957 0.8675 0.8103
O ×1 at 0.7722 0.2965 0.7080
O ×1 at 0.5962 0.4604 0.8195
O ×1 at 0.3818 0.3019 0.5669
O ×1 at 0.3176 0.2404 0.6897
O ×1 at 0.4387 0.2804 0.9155
O ×1 at 0.4440 0.7199 0.6753
O ×1 at 0.1801 0.3921 0.8106
O ×1 at 0.3652 0.3184 0.4461
O ×1 at 0.9695 0.2054 0.5764
O ×1 at 0.9768 0.7418 0.5716
O ×1 at 0.9975 0.4017 0.2930
O ×1 at 0.9631 0.1927 0.4083
O ×1 at 0.9164 0.7413 0.6960
O ×1 at 0.0211 0.7607 0.4271
O ×1 at 0.6014 0.6368 0.5574
O ×1 at 0.5662 0.2652 0.3253
O ×1 at 0.9465 0.5263 0.1726
O ×1 at 0.6672 0.8183 0.3373
O ×1 at 0.6327 0.6767 0.0820
O ×1 at 0.4041 0.5566 0.1755
O ×1 at 0.6018 0.6460 0.4471
O ×1 at 0.4605 0.9651 0.2202
O ×1 at 0.2594 0.7046 0.3003
O ×1 at 0.1186 0.6415 0.0008
O ×1 at 0.2184 0.0576 0.0562
O ×1 at 0.9814 0.9710 0.1617
O ×1 at 0.7364 0.0497 0.0536
Volume 98.4 Å³ per formula unit, formation energy -0.810 eV/atom

Na8MgMn2O8
Space group P1 (No. 1), 19 atoms in the conventional cell
Cell: a = 5.536 Å, b = 6.186 Å, c = 7.661 Å, α = 88.89 °, β = 88.94 °, γ = 88.04 °
Na ×1 at 0.9595 0.9482 0.3907
Na ×1 at 0.1525 0.5407 0.2405
Na ×1 at 0.3780 0.8247 0.6832
Na ×1 at 0.8539 0.6939 0.9339
Na ×1 at 0.2907 0.4681 0.8131
Na ×1 at 0.6323 0.3163 0.1916
Na ×1 at 0.7680 0.1812 0.7648
Na ×1 at 0.3057 0.2596 0.5112
Mg ×1 at 0.5384 0.8772 0.1702
Mn ×1 at 0.1374 0.0353 0.0128
Mn ×1 at 0.7984 0.5145 0.5106
O ×1 at 0.2945 0.7481 0.0127
O ×1 at 0.1146 0.6180 0.5339
O ×1 at 0.6666 0.5434 0.7302
O ×1 at 0.7382 0.6452 0.2750
O ×1 at 0.7120 0.2283 0.4732
O ×1 at 0.7927 0.0413 0.0415
O ×1 at 0.2775 0.1107 0.2277
O ×1 at 0.1828 0.1245 0.7851
Volume 262.1 Å³ per formula unit, formation energy -1.747 eV/atom